# Mg6CrB polymorphs (computed, ±5 kJ/mol)

a) Pmc2_1, 152.4 Å³ per formula unit, energy above the lowest 42.9 kJ/mol
   Mg: 1 B at 2.54 Å, 8 Mg at 2.92–3.02 Å, 1 Cr at 3.14 Å
   Mg: 8 Mg at 3.08–3.49 Å
   Mg: 2 Cr at 2.94 Å, 8 Mg at 3.02–3.52 Å
   Mg: 2 B at 2.47 Å, 2 Cr at 2.84 Å, 8 Mg at 2.85–3.25 Å
   Mg: 2 B at 2.55 Å, 2 Cr at 2.78 Å, 8 Mg at 2.91–3.52 Å
   Mg: 2 B at 2.57 Å, 8 Mg at 2.85–3.22 Å, 2 Cr at 2.95 Å
   Cr: 1 B at 2.29 Å, 9 Mg at 2.78–3.14 Å
   B: 1 Cr at 2.29 Å, 7 Mg at 2.47–2.57 Å
b) Amm2, 156.2 Å³ per formula unit, energy above the lowest 0.0 kJ/mol
   Mg: 2 B at 2.55 Å, 1 Cr at 2.84 Å, 10 Mg at 3.08–3.52 Å
   Mg: 10 Mg at 2.97–3.31 Å
   Mg: 1 B at 2.58 Å, 2 Cr at 2.75 Å, 9 Mg at 2.97–3.31 Å
   Mg: 2 Cr at 2.93 Å, 10 Mg at 3.04–3.52 Å
   Cr: 2 B at 2.04 Å, 8 Mg at 2.75–2.93 Å, 2 Cr at 3.31 Å
   B: 2 Cr at 2.04 Å, 6 Mg at 2.55–2.58 Å

* * *

# Mg6CrBO8 polymorphs (±7 meV/atom)

1) Amm2, 150.5 Å³ per formula unit, energy above the lowest 25 meV/atom; a = 8.123 Å, b = 6.058 Å, c = 6.117 Å
   Mg: 6 O at 2.01–2.41 Å
   Cr: 4 O at 2.15 Å
   B: 4 O at 1.48–1.52 Å
   O: 0 to 1 B at 1.48–1.52 Å, 4 to 6 Mg at 2.01–2.41 Å, 0 to 2 Cr at 2.15 Å
2) Cm, 148.2 Å³ per formula unit, energy above the lowest 0 meV/atom; a = 5.808 Å, b = 6.090 Å, c = 8.379 Å, β = 90.2 °
   Mg: 6 O at 1.93–2.23 Å
   Cr: 4 O at 1.93–2.09 Å
   B: 3 O at 1.43–1.62 Å
   O: 0 to 1 Cr at 1.93–2.09 Å, 2 to 6 Mg at 1.93–2.23 Å, 0 to 1 B at 1.43–1.62 Å